SrH16O10 polymorphs (computed, machine-learned potential, ±17 kJ/mol)

a) P1, 213.2 Å³ per formula unit, energy above the lowest 45.2 kJ/mol
   Sr: 8 O at 2.52–2.66 Å
   H: 1 O at 0.96–1.03 Å
   O: 0 to 1 O at 1.49 Å, 0 to 2 H at 0.96–1.03 Å, 0 to 1 Sr at 2.52–2.66 Å

b) P2/c, 218.2 Å³ per formula unit, energy above the lowest 0.0 kJ/mol
   Sr: 8 O at 2.60 Å
   H: 1 O at 0.98–1.00 Å
   O: 0 to 1 O at 1.49 Å, 0 to 2 H at 0.98–1.00 Å, 0 to 1 Sr at 2.60 Å

c) C2/c, 218.2 Å³ per formula unit, energy above the lowest 0.0 kJ/mol
   Sr: 8 O at 2.60 Å
   H: 1 O at 0.98–1.00 Å
   O: 0 to 1 O at 1.49 Å, 0 to 2 H at 0.98–1.00 Å, 0 to 1 Sr at 2.60 Å

d) P-1, 213.6 Å³ per formula unit, energy above the lowest 26.4 kJ/mol
   Sr: 8 O at 2.61–2.65 Å
   H: 1 O at 0.98–1.01 Å
   O: 0 to 1 O at 1.48 Å, 0 to 2 H at 0.98–1.01 Å, 0 to 1 Sr at 2.61–2.65 Å

e) P1, 224.1 Å³ per formula unit, energy above the lowest 54.3 kJ/mol
   Sr: 8 O at 2.50–2.71 Å
   H: 1 O at 0.97–1.02 Å
   O: 0 to 2 H at 0.97–1.02 Å, 0 to 1 O at 1.47 Å, 0 to 1 Sr at 2.50–2.71 Å

f) Cc, 244.1 Å³ per formula unit, energy above the lowest 126.3 kJ/mol
   Sr: 7 O at 2.44–2.63 Å
   H: 1 O at 0.96–1.07 Å
   O: 0 to 1 O at 1.48 Å, 0 to 2 H at 0.96–1.07 Å, 0 to 1 Sr at 2.44–2.63 Å

* * *

SrH4O3 polymorphs (±1.2 kcal/mol)

a) P1, 74.3 Å³ per formula unit, energy above the lowest 5.3 kcal/mol; a = 3.699 Å, b = 6.013 Å, c = 6.697 Å, α = 93.6 °, β = 90.4 °, γ = 91.8 °
   Sr: 8 O at 2.53–2.81 Å
   H: 1 O at 0.96–1.04 Å
   O: 1 to 2 H at 0.96–1.04 Å, 2 to 4 Sr at 2.53–2.81 Å

b) Pmc2_1, 74.2 Å³ per formula unit, energy above the lowest 0.0 kcal/mol; a = 3.642 Å, b = 6.154 Å, c = 6.626 Å
   Sr: 8 O at 2.60–2.67 Å
   H: 1 O at 0.96–0.99 Å
   O: 1 to 2 H at 0.96–0.99 Å, 2 to 4 Sr at 2.60–2.67 Å

c) P1, 83.4 Å³ per formula unit, energy above the lowest 12.4 kcal/mol; a = 3.867 Å, b = 5.861 Å, c = 7.371 Å, α = 89.8 °, β = 88.1 °, γ = 87.5 °
   Sr: 8 O at 2.49–3.37 Å
   H: 1 O at 0.96–1.01 Å
   O: 1 to 2 H at 0.96–1.01 Å, 2 to 4 Sr at 2.49–3.37 Å